# CuGaSe2 polymorphs (computed, ±0.6 kcal/mol)

1) I-42d, 86.3 Å³ per formula unit, relative energy 0.0 kcal/mol
   Ga: 4 Se at 2.41 Å
   Cu: 4 Se at 2.41 Å
   Se: 2 Ga at 2.41 Å, 2 Cu at 2.41 Å

2) P4/mmm, 71.8 Å³ per formula unit, relative energy 27.8 kcal/mol
   Ga: 6 Se at 2.60–2.63 Å
   Cu: 6 Se at 2.60–2.63 Å
   Se: 2 Cu at 2.60 Å, 4 Ga at 2.63 Å
   Se: 2 Ga at 2.60 Å, 4 Cu at 2.63 Å

3) I4_1/amd, 71.9 Å³ per formula unit, relative energy 24.8 kcal/mol
   Ga: 6 Se at 2.58–2.61 Å
   Cu: 6 Se at 2.61–2.68 Å
   Se: 3 Ga at 2.58–2.61 Å, 3 Cu at 2.61–2.68 Å

# CuGe2P3 polymorphs (±7 meV/atom)

A) Cm, 114.1 Å³ per formula unit, energy above the lowest 0 meV/atom
   Cu: 4 P at 2.24–2.28 Å
   Ge: 4 P at 2.26–2.46 Å
   P: 0 to 2 Cu at 2.24–2.28 Å, 2 to 4 Ge at 2.26–2.46 Å

B) I-4m2, 114.6 Å³ per formula unit, energy above the lowest 29 meV/atom
   Cu: 4 P at 2.26 Å
   Ge: 4 P at 2.31–2.38 Å
   P: 2 to 4 Ge at 2.31–2.38 Å, 0 to 2 Cu at 2.26 Å

C) Cm, 114.7 Å³ per formula unit, energy above the lowest 131 meV/atom
   Cu: 4 P at 2.25–2.31 Å
   Ge: 4 P at 2.24–2.40 Å
   P: 0 to 3 Cu at 2.25–2.31 Å, 1 to 4 Ge at 2.24–2.40 Å

# CuGeO3 polymorphs (±0.8 kcal/mol)

a) Pmma, 59.2 Å³ per formula unit, energy above the lowest 0.0 kcal/mol
   Cu: 4 O at 1.93 Å
   Ge: 4 O at 1.73–1.77 Å
   O: 1 Ge at 1.73 Å, 2 Cu at 1.93 Å
   O: 2 Ge at 1.77 Å
b) P-1, 50.4 Å³ per formula unit, energy above the lowest 24.0 kcal/mol
   Cu: 4 O at 1.97 Å
   Cu: 4 O at 1.95 Å
   Ge: 5 O at 1.76–2.01 Å
   O: 3 Ge at 1.80–2.01 Å
   O: 1 Ge at 1.76 Å, 2 Cu at 1.97 Å
   O: 1 Ge at 1.76 Å, 2 Cu at 1.95 Å
c) P2_1/c, 50.4 Å³ per formula unit, energy above the lowest 5.7 kcal/mol
   Cu: 4 O at 1.87–2.07 Å
   Cu: 4 O at 1.90–1.99 Å
   Ge: 5 O at 1.76–1.89 Å
   O: 1 Ge at 1.76 Å, 2 Cu at 1.87–1.90 Å
   O: 2 Ge at 1.83 Å, 1 Cu at 2.07 Å
   O: 2 Ge at 1.87–1.89 Å, 1 Cu at 1.99 Å

# CuH12N2Cl4O2 polymorphs (±7 meV/atom)

A) P4_2/mnm, 219.0 Å³ per formula unit, relative energy 6 meV/atom; a = 7.464 Å, c = 7.861 Å
   Cu: 2 O at 1.94 Å, 4 Cl at 2.29–2.91 Å
   H: 0 to 1 O at 0.98 Å, 0 to 1 N at 1.02 Å
   N: 4 H at 1.02 Å
   Cl: 1 Cu at 2.29–2.91 Å
   O: 2 H at 0.98 Å, 1 Cu at 1.94 Å
B) P4_2/mnm, 224.7 Å³ per formula unit, relative energy 3 meV/atom; a = 7.530 Å, c = 7.926 Å
   Cu: 2 O at 1.95 Å, 2 Cl at 2.26 Å
   H: 0 to 1 O at 0.97 Å, 0 to 1 N at 1.03 Å
   N: 4 H at 1.03 Å
   Cl: 0 to 1 Cu at 2.26 Å
   O: 2 H at 0.97 Å, 1 Cu at 1.95 Å
C) P1, 221.2 Å³ per formula unit, relative energy 0 meV/atom; a = 7.492 Å, b = 7.500 Å, c = 7.875 Å, α = 90.0 °, β = 90.0 °, γ = 90.1 °
   Cu: 2 O at 1.94 Å, 3 Cl at 2.27–2.90 Å
   H: 0 to 1 O at 0.98 Å, 0 to 1 N at 1.03 Å
   N: 4 H at 1.03 Å
   Cl: 0 to 1 Cu at 2.27–2.90 Å
   O: 2 H at 0.98 Å, 1 Cu at 1.94 Å